Polymorphs of NiSi2O6 (calculated, from a machine-learned potential, ±6 kJ/mol)

a) C2/c, 92.7 Å³ per formula unit, energy above the lowest 0.0 kJ/mol
   Si: 4 O at 1.59–1.68 Å
   Ni: 6 O at 1.82–1.94 Å
   O: 1 to 2 Si at 1.59–1.68 Å, 0 to 2 Ni at 1.82–1.94 Å
b) Pbca, 119.9 Å³ per formula unit, energy above the lowest 134.8 kJ/mol
   Si: 4 O at 1.61 Å
   Ni: 4 O at 1.77–1.81 Å
   O: 1 to 2 Si at 1.61 Å, 0 to 1 Ni at 1.77–1.81 Å


Polymorphs of Li3Ni2Si2O8 (±10 kJ/mol)

1) P1, 163.0 Å³ per formula unit, relative energy 0.0 kJ/mol; a = 4.881 Å, b = 5.276 Å, c = 6.331 Å, α = 88.7 °, β = 89.8 °, γ = 89.4 °
   Li: 4 O at 1.86–2.14 Å
   Si: 4 O at 1.59–1.67 Å
   Ni: 4 O at 1.81–2.00 Å
   O: 1 Si at 1.59–1.67 Å, 1 to 2 Li at 1.86–2.14 Å, 1 Ni at 1.81–2.00 Å
2) Pc, 164.4 Å³ per formula unit, relative energy 10.4 kJ/mol; a = 6.300 Å, b = 4.910 Å, c = 10.633 Å, β = 91.9 °
   Li: 4 O at 1.85–2.10 Å
   Si: 4 O at 1.59–1.67 Å
   Ni: 4 O at 1.79–1.98 Å
   O: 1 Si at 1.59–1.67 Å, 1 Ni at 1.79–1.98 Å, 1 to 2 Li at 1.85–2.10 Å
3) Pc, 164.3 Å³ per formula unit, relative energy 3.9 kJ/mol; a = 6.559 Å, b = 4.920 Å, c = 10.182 Å, β = 90.4 °
   Li: 4 O at 1.82–2.16 Å
   Si: 4 O at 1.60–1.67 Å
   Ni: 4 O at 1.80–1.99 Å
   O: 1 Si at 1.60–1.67 Å, 1 Ni at 1.80–1.99 Å, 1 to 2 Li at 1.82–2.16 Å


Crystal structure (±3 kJ/mol per atom)

### Li2NiSi2O6
Space group Pmn2_1 (No. 31), 66 atoms in the conventional cell
Cell: a = 9.937 Å, b = 7.009 Å, c = 9.606 Å
Li ×2 at 0.5000 0.8119 0.2439; neighbours 4 O at 1.79–2.11 Å
Li ×2 at 0.5000 0.7127 0.7199; neighbours 6 O at 2.09–2.43 Å
Li ×4 at 0.7234 0.2872 0.4653; neighbours 5 O at 2.06–2.31 Å
Li ×4 at 0.7265 0.2079 0.0342; neighbours 5 O at 2.03–2.36 Å
Si ×2 at 0.5000 0.9833 0.5331; neighbours 4 O at 1.59–1.65 Å
Si ×2 at 0.5000 0.5221 0.9692; neighbours 4 O at 1.59–1.64 Å
Si ×4 at 0.7269 0.0252 0.7573; neighbours 4 O at 1.60–1.63 Å
Si ×4 at 0.7269 0.4802 0.7411; neighbours 4 O at 1.60–1.64 Å
Ni ×2 at 0.5000 0.2484 0.2472; neighbours 6 O at 1.98–2.19 Å
Ni ×2 at 0.5000 0.9824 0.0213; neighbours 6 O at 2.04–2.28 Å
Ni ×2 at 0.5000 0.5215 0.4600; neighbours 6 O at 2.01–2.29 Å
O ×2 at 0.5000 0.3072 0.0287; neighbours 1 Si at 1.61 Å, 2 Ni at 2.14–2.28 Å, 2 Li at 2.36 Å
O ×2 at 0.5000 0.7004 0.0717; neighbours 1 Si at 1.59 Å, 1 Li at 1.83 Å, 1 Ni at 2.04 Å
O ×2 at 0.5000 0.1955 0.4716; neighbours 1 Si at 1.60 Å, 2 Ni at 2.19–2.29 Å, 2 Li at 2.31 Å
O ×2 at 0.5000 0.8055 0.4299; neighbours 1 Si at 1.59 Å, 1 Li at 1.79 Å, 1 Ni at 2.01 Å
O ×4 at 0.6298 0.0423 0.1972; neighbours 1 Si at 1.61 Å, 2 Ni at 2.00–2.17 Å, 2 Li at 2.11–2.17 Å
O ×4 at 0.6232 0.5630 0.8589; neighbours 2 Si at 1.64 Å, 2 Li at 2.09–2.11 Å
O ×4 at 0.6232 0.9365 0.6425; neighbours 2 Si at 1.63 Å, 2 Li at 2.08–2.12 Å
O ×4 at 0.6330 0.4448 0.3022; neighbours 1 Si at 1.60 Å, 2 Ni at 1.98–2.08 Å, 1 Li at 2.12 Å
O ×4 at 0.6835 0.9650 0.9117; neighbours 1 Si at 1.60 Å, 2 Li at 2.06–2.11 Å, 1 Ni at 2.11 Å
O ×4 at 0.6758 0.5493 0.5907; neighbours 1 Si at 1.61 Å, 3 Li at 2.03–2.43 Å, 1 Ni at 2.16 Å
O ×4 at 0.7814 0.7475 0.2438; neighbours 2 Si at 1.60 Å
Volume 111.5 Å³ per formula unit, formation energy -2742 kJ/mol


Polymorphs of Mg14NiSiO16 (±20 kJ/mol)

a) Cm, 299.6 Å³ per formula unit, energy above the lowest 8.0 kJ/mol
   Mg: 6 O at 1.96–2.20 Å
   Si: 3 O at 1.64–1.92 Å
   Ni: 6 O at 2.08–2.13 Å
   O: 0 to 2 Ni at 2.08–2.13 Å, 4 to 6 Mg at 1.96–2.20 Å, 0 to 1 Si at 1.64–1.92 Å
b) Pmm2, 298.8 Å³ per formula unit, energy above the lowest 0.0 kJ/mol
   Mg: 6 O at 1.98–2.31 Å
   Si: 5 O at 1.67–1.91 Å
   Ni: 4 O at 2.09–2.18 Å
   O: 4 to 6 Mg at 1.98–2.31 Å, 0 to 2 Ni at 2.09–2.18 Å, 0 to 1 Si at 1.67–1.91 Å


M2Ni3Si, M = Ti, Zr and Hf, space group P6_3/mmc (No. 194) (±0.05 eV per atom)

compound,a (Å),c (Å),volume per formula unit (Å³),formation energy (eV per formula unit)
Ti2Ni3Si,4.803,7.537,75.3,-3.58
Zr2Ni3Si,5.004,7.792,84.5,-3.87
Hf2Ni3Si,4.970,7.746,82.8,-4.00


Crystal structure (±3 kJ/mol per atom)

### Li4NiSi2O7
Space group P1 (No. 1), 14 atoms in the conventional cell
Cell: a = 4.430 Å, b = 5.189 Å, c = 6.685 Å, α = 98.82 °, β = 91.26 °, γ = 114.78 °
Li ×1 at 0.1301 0.2941 0.4404
Li ×1 at 0.8357 0.7010 0.5658
Li ×1 at 0.7067 0.4293 0.1460
Li ×1 at 0.2860 0.5819 0.8519
Si ×1 at 0.5868 0.1479 0.7099
Si ×1 at 0.4283 0.8454 0.2872
Ni ×1 at 0.0122 0.0244 0.0080
O ×1 at 0.3131 0.9942 0.4984
O ×1 at 0.7621 0.1003 0.2282
O ×1 at 0.6716 0.8944 0.7763
O ×1 at 0.4058 0.2641 0.8863
O ×1 at 0.1290 0.7357 0.1056
O ×1 at 0.9119 0.4053 0.6551
O ×1 at 0.4938 0.5819 0.3409
Volume 137.2 Å³ per formula unit, formation energy -3501 kJ/mol


GNiSi, G = Tb, Dy, Ho and Er, space group Pnma (No. 62) (±5 kJ/mol per atom)

- TbNiSi: a 6.894 Å, b 4.175 Å, c 7.098 Å, volume per formula unit 51.1 Å³, G–Ni distance 2.87 Å, formation energy from the elements -239 kJ/mol
- DyNiSi: a 6.842 Å, b 4.161 Å, c 7.084 Å, volume per formula unit 50.4 Å³, G–Ni distance 2.86 Å, formation energy from the elements -244 kJ/mol
- HoNiSi: a 6.800 Å, b 4.149 Å, c 7.077 Å, volume per formula unit 49.9 Å³, G–Ni distance 2.85 Å, formation energy from the elements -248 kJ/mol
- ErNiSi: a 6.760 Å, b 4.133 Å, c 7.075 Å, volume per formula unit 49.4 Å³, G–Ni distance 2.84 Å, formation energy from the elements -251 kJ/mol


ENi10Si2, E = Tb, Dy, Ho, Er and Tm, space group P4/nmm (No. 129)

TbNi10Si2: a 8.147 Å; c 4.646 Å; volume per formula unit 154.2 Å³; E–Ni distance 2.89 Å; formation energy from the elements -534 kJ/mol. DyNi10Si2: a 8.138 Å; c 4.643 Å; volume per formula unit 153.7 Å³; E–Ni distance 2.88 Å; formation energy from the elements -538 kJ/mol. HoNi10Si2: a 8.132 Å; c 4.640 Å; volume per formula unit 153.4 Å³; E–Ni distance 2.88 Å; formation energy from the elements -541 kJ/mol. ErNi10Si2: a 8.124 Å; c 4.637 Å; volume per formula unit 153.0 Å³; E–Ni distance 2.87 Å; formation energy from the elements -542 kJ/mol. TmNi10Si2: a 8.118 Å; c 4.635 Å; volume per formula unit 152.7 Å³; E–Ni distance 2.87 Å; formation energy from the elements -542 kJ/mol.